# Crystal structures of Li2Si2O5 (computed, ±7 meV/atom)

A) Ccc2, 100.3 Å³ per formula unit, relative energy 0 meV/atom; a = 5.782 Å, b = 14.585 Å, c = 4.760 Å
   Li (0.152, 0.057, 0.596): 4 O at 1.92–2.04 Å
   Si (0.344, 0.148, 0.094): 4 O at 1.58–1.65 Å
   O (0.831, 0.071, 0.499): 1 Si at 1.58 Å, 3 Li at 1.92 Å
   O (0.750, 0.250, 0.535): 2 Si at 1.61 Å
   O (0.906, 0.363, 0.930): 2 Si at 1.65 Å, 1 Li at 2.04 Å
B) Pbcn, 98.0 Å³ per formula unit, relative energy 4 meV/atom; a = 5.635 Å, b = 4.769 Å, c = 14.588 Å
   Li (0.098, 0.808, 0.449): 4 O at 1.91–2.05 Å
   Si (0.594, 0.808, 0.352): 4 O at 1.58–1.65 Å
   O (0.500, 0.743, 0.250): 2 Si at 1.61 Å
   O (0.424, 0.711, 0.432): 1 Si at 1.58 Å, 3 Li at 1.91–2.00 Å
   O (0.851, 0.645, 0.361): 2 Si at 1.64 Å, 1 Li at 2.05 Å